# Crystal structures (computed, from a machine-learned potential, ±1.2 kcal/mol per atom)

CoH18C4N8Cl4O4
Space group P2_1/c (No. 14), 78 atoms in the conventional cell
Cell: a = 6.249 Å, b = 11.276 Å, c = 11.751 Å, β = 108.60 °
Co ×2 at 0.5000 0.0000 0.0000; neighbours 2 O at 2.09 Å, 4 Cl at 2.43–2.48 Å
H ×4 at 0.7121 0.7878 0.0038; neighbours 1 O at 0.99 Å
H ×4 at 0.8665 0.8922 0.9964; neighbours 1 O at 0.98 Å
H ×4 at 0.7063 0.7086 0.7124; neighbours 1 N at 1.01 Å
H ×4 at 0.6830 0.8219 0.8095; neighbours 1 N at 1.02 Å
H ×4 at 0.6445 0.0075 0.7533; neighbours 1 N at 1.02 Å
H ×4 at 0.7639 0.2698 0.6383; neighbours 1 N at 1.01 Å
H ×4 at 0.7290 0.1961 0.7622; neighbours 1 N at 1.01 Å
H ×4 at 0.8211 0.1575 0.4853; neighbours 1 N at 1.01 Å
H ×4 at 0.7892 0.0016 0.4870; neighbours 1 N at 1.01 Å
C ×4 at 0.7221 0.8755 0.6509; neighbours 1 O at 1.24 Å, 2 N at 1.33–1.39 Å
C ×4 at 0.7466 0.0902 0.6267; neighbours 3 N at 1.32–1.36 Å
N ×4 at 0.7003 0.7964 0.7300; neighbours 2 H at 1.01 Å, 1 C at 1.33 Å
N ×4 at 0.7038 0.9925 0.6834; neighbours 1 H at 1.02 Å, 2 C at 1.36–1.39 Å
N ×4 at 0.7355 0.1938 0.6771; neighbours 2 H at 1.01 Å, 1 C at 1.32 Å
N ×4 at 0.7934 0.0822 0.5253; neighbours 2 H at 1.01 Å, 1 C at 1.32 Å
Cl ×4 at 0.2814 0.9969 0.7879; neighbours 1 Co at 2.43 Å
Cl ×4 at 0.7695 0.1388 0.9537; neighbours 1 Co at 2.48 Å
O ×4 at 0.7087 0.8677 0.9688; neighbours 2 H at 0.98 Å, 1 Co at 2.09 Å
O ×4 at 0.7534 0.8505 0.5546; neighbours 1 C at 1.24 Å
Volume 392.4 Å³ per formula unit, formation energy −558 kcal/mol

NaNbO3
Space group R3c (No. 161), 30 atoms in the conventional cell
Cell: a = 5.469 Å, c = 13.732 Å
Na ×6 at 0.0000 0.0000 0.2732; neighbours 6 O at 2.39–2.51 Å
Nb ×6 at 0.0000 0.0000 0.0143; neighbours 6 O at 1.87–2.12 Å
O ×18 at 0.9965 0.5670 0.2470; neighbours 2 Nb at 1.87–2.12 Å, 2 Na at 2.39–2.51 Å
Volume 59.3 Å³ per formula unit, formation energy −314 kcal/mol

NaLiMnCPO7
Space group P2_1 (No. 4), 24 atoms in the conventional cell
Cell: a = 5.188 Å, b = 6.232 Å, c = 8.738 Å, β = 90.85 °
Na ×2 at 0.2205 0.4703 0.7638; neighbours 6 O at 2.24–2.49 Å
Li ×2 at 0.2332 0.9380 0.8162; neighbours 4 O at 1.89–2.22 Å
Mn ×2 at 0.7754 0.7709 0.6461; neighbours 6 O at 1.89–2.28 Å
P ×2 at 0.7001 0.2689 0.5644; neighbours 4 O at 1.52–1.56 Å
C ×2 at 0.7180 0.7321 0.9320; neighbours 3 O at 1.25–1.32 Å
O ×2 at 0.2709 0.1971 0.9276; neighbours 1 C at 1.25 Å, 1 Li at 1.89 Å, 1 Na at 2.24 Å
O ×2 at 0.9296 0.7602 0.8525; neighbours 1 C at 1.32 Å, 1 Li at 1.96 Å, 1 Mn at 1.96 Å, 1 Na at 2.49 Å
O ×2 at 0.5107 0.7412 0.8508; neighbours 1 C at 1.28 Å, 1 Li at 1.91 Å, 1 Mn at 2.28 Å, 1 Na at 2.38 Å
O ×2 at 0.7806 0.0741 0.6603; neighbours 1 P at 1.53 Å, 1 Mn at 1.89 Å
O ×2 at 0.7873 0.4636 0.6588; neighbours 1 P at 1.53 Å, 1 Mn at 1.92 Å, 1 Na at 2.42 Å
O ×2 at 0.1805 0.7692 0.5936; neighbours 1 P at 1.52 Å, 1 Mn at 2.16 Å, 1 Li at 2.22 Å, 1 Na at 2.39 Å
O ×2 at 0.4014 0.2742 0.5466; neighbours 1 P at 1.56 Å, 1 Mn at 1.91 Å, 1 Na at 2.46 Å
Volume 141.2 Å³ per formula unit, formation energy −613 kcal/mol